# Crystal structures (calculated, ±0.05 eV per atom)

Na4Co5La31I60
Space group P1 (No. 1), 100 atoms in the conventional cell
Cell: a = 10.029 Å, b = 10.070 Å, c = 41.889 Å, α = 90.57 °, β = 90.51 °, γ = 108.16 °
Na: neighbours 6 I at 3.14–3.19 Å
La: neighbours 5 to 6 I at 3.14–3.46 Å
I: neighbours 2 to 3 La at 3.14–3.46 Å, 0 to 1 Na at 3.14–3.19 Å
Volume 4019.4 Å³ per formula unit, formation energy -147.21 eV per formula unit

Ca2AlH10ClO8
Space group C2/c (No. 15), 88 atoms in the conventional cell
Cell: a = 10.000 Å, b = 5.634 Å, c = 15.746 Å, β = 99.38 °
Ca ×8 at 0.0923 0.2517 0.0379; neighbours 7 O at 2.33–2.46 Å
Al ×4 at 0.2500 0.2500 0.5000; neighbours 6 O at 1.90 Å
H ×8 at 0.1119 0.2158 0.6211; neighbours 1 O at 0.96 Å
H ×8 at 0.3457 0.5325 0.6207; neighbours 1 O at 0.96 Å
H ×8 at 0.3809 0.9975 0.6188; neighbours 1 O at 0.96 Å
H ×8 at 0.3944 0.6074 0.2767; neighbours 1 O at 0.97 Å
H ×8 at 0.3912 0.8842 0.2751; neighbours 1 O at 0.97 Å
Cl ×4 at 0.0000 0.2500 0.7500
O ×8 at 0.1376 0.2460 0.1962; neighbours 2 H at 0.97 Å, 1 Ca at 2.46 Å
O ×8 at 0.1133 0.1555 0.5641; neighbours 1 H at 0.96 Å, 1 Al at 1.90 Å, 2 Ca at 2.33–2.46 Å
O ×8 at 0.2951 0.5340 0.5634; neighbours 1 H at 0.96 Å, 1 Al at 1.90 Å, 2 Ca at 2.34–2.43 Å
O ×8 at 0.3914 0.0676 0.5647; neighbours 1 H at 0.96 Å, 1 Al at 1.90 Å, 2 Ca at 2.35–2.43 Å
Volume 218.8 Å³ per formula unit, formation energy -40.97 eV per formula unit

TiPO4
Space group R-3c (No. 167), 108 atoms in the conventional cell
Cell: a = 8.698 Å, c = 19.819 Å
Ti ×6 at 0.6667 0.3333 0.3333; neighbours 6 O at 2.09 Å, 2 Ti at 2.80 Å
Ti ×12 at 0.6667 0.3333 0.4746; neighbours 6 O at 1.95–2.07 Å, 1 Ti at 2.80 Å
P ×18 at 0.6279 0.9612 0.9167; neighbours 4 O at 1.50–1.56 Å
O ×36 at 0.6798 0.1416 0.6461; neighbours 1 P at 1.50 Å, 1 Ti at 1.95 Å
O ×36 at 0.1625 0.4837 0.7380; neighbours 1 P at 1.56 Å, 2 Ti at 2.07–2.09 Å
Volume 72.1 Å³ per formula unit, formation energy -16.92 eV per formula unit

Y5CuPb3
Space group P6_3/mcm (No. 193), 18 atoms in the conventional cell
Cell: a = 9.057 Å, c = 6.591 Å
Y ×6 at 0.7435 0.7435 0.2500; neighbours 2 Cu at 2.85 Å, 5 Pb at 3.10–3.50 Å, 10 Y at 3.80–4.03 Å
Y ×4 at 0.6667 0.3333 0.0000; neighbours 6 Pb at 3.25 Å, 8 Y at 3.30–3.80 Å
Cu ×2 at 0.0000 0.0000 0.5000; neighbours 6 Y at 2.85 Å, 2 Cu at 3.30 Å
Pb ×6 at 0.0000 0.6120 0.2500; neighbours 9 Y at 3.10–3.50 Å
Volume 234.1 Å³ per formula unit, formation energy -6.22 eV per formula unit
Same arrangement of atoms: Tb5CuPb3, Pr5AuSn3